Crystal structures (computed, ±5 kJ/mol per atom)

MnHfO3
Space group Pnma (No. 62), 20 atoms in the conventional cell
Cell: a = 5.539 Å, b = 7.837 Å, c = 5.361 Å
Hf ×4 at 0.5000 0.0000 0.0000; neighbours 6 O at 2.07–2.10 Å
Mn ×4 at 0.4553 0.7500 0.4950; neighbours 6 O at 2.12–2.70 Å
O ×4 at 0.4325 0.2500 0.1254; neighbours 2 Hf at 2.10 Å, 2 Mn at 2.13–2.26 Å
O ×8 at 0.1815 0.5669 0.1767; neighbours 2 Hf at 2.07 Å, 2 Mn at 2.12–2.70 Å
Volume 58.2 Å³ per formula unit, formation energy −1496 kJ/mol

Hf2MnOs
Space group Fm-3m (No. 225), 16 atoms in the conventional cell
Cell: a = 6.409 Å
Hf ×8 at 0.7500 0.2500 0.7500; neighbours 4 Os at 2.77 Å, 4 Mn at 2.77 Å, 6 Hf at 3.20 Å
Mn ×4 at 0.5000 0.5000 0.5000; neighbours 8 Hf at 2.77 Å, 6 Os at 3.20 Å
Os ×4 at 0.5000 0.0000 0.5000; neighbours 8 Hf at 2.77 Å, 6 Mn at 3.20 Å
Volume 65.8 Å³ per formula unit, formation energy −163 kJ/mol
Same arrangement of atoms: MgNbRu2, BeVCo2, Zr2TcAu, Mg2RhPd

Hf10MnSb5
Space group I422 (No. 97), 32 atoms in the conventional cell
Cell: a = 10.921 Å, c = 5.527 Å
Hf ×16 at 0.2172 0.0761 0.7587; neighbours 1 Mn at 2.85 Å, 5 Sb at 2.89–3.24 Å, 9 Hf at 3.14–3.60 Å
Hf ×4 at 0.5000 0.0000 0.0000; neighbours 10 Hf at 2.76–3.50 Å, 4 Sb at 2.89 Å
Mn ×2 at 0.0000 0.0000 0.0000; neighbours 2 Sb at 2.76 Å, 8 Hf at 2.85 Å
Sb ×8 at 0.3359 0.1641 0.2500; neighbours 10 Hf at 2.89–3.24 Å
Sb ×2 at 0.5000 0.5000 0.0000; neighbours 2 Mn at 2.76 Å, 8 Hf at 2.89 Å
Volume 329.6 Å³ per formula unit, formation energy −936 kJ/mol
Same arrangement of atoms: Zr10CrSb5, Mo10Si5P, Ti10FeSb5